## Relaxed crystal structures (computed, ±0.03 eV per atom)

PbPt2O4
Space group P-1 (No. 2), 14 atoms in the conventional cell
Cell: a = 5.522 Å, b = 6.085 Å, c = 6.607 Å, α = 115.20 °, β = 97.23 °, γ = 108.77 °
Pt ×1; neighbours 6 O at 2.00–2.02 Å
Pt ×1; neighbours 4 O at 1.97–2.00 Å
Pt ×1; neighbours 4 O at 1.99 Å
Pt ×1; neighbours 4 O at 2.01 Å
Pb ×2; neighbours 7 O at 2.38–2.72 Å
O ×2; neighbours 2 Pt at 2.02 Å, 2 Pb at 2.38–2.63 Å
O ×2; neighbours 2 Pt at 2.00 Å, 2 Pb at 2.52–2.72 Å
O ×2; neighbours 2 Pt at 1.97–2.00 Å, 2 Pb at 2.38–2.55 Å
O ×2; neighbours 3 Pt at 1.99–2.01 Å, 1 Pb at 2.66 Å
Volume 90.5 Å³ per formula unit, formation energy -5.30 eV per formula unit

Dy3Fe5O12
Space group Ia-3d (No. 230), 160 atoms in the conventional cell
Cell: a = 12.355 Å
Dy ×24; neighbours 8 O at 2.35–2.42 Å
Fe ×16; neighbours 6 O at 2.02 Å
Fe ×24; neighbours 4 O at 1.87 Å
O ×96; neighbours 2 Fe at 1.87–2.02 Å, 2 Dy at 2.35–2.42 Å
Volume 235.7 Å³ per formula unit, formation energy -51.43 eV per formula unit
Same arrangement of atoms: Eu3Ga5O12, Pr3Fe5O12, Lu3Ga5O12, Eu3Fe5O12